# Relaxed crystal structure (calculated, machine-learned potential, ±0.7 kcal/mol per atom)

### LiNiP3O9
Space group P2_12_12_1 (No. 19), 56 atoms in the conventional cell
Cell: a = 5.234 Å, b = 10.235 Å, c = 11.735 Å
Li ×4; neighbours 4 O at 2.08–2.23 Å
Ni ×4; neighbours 6 O at 2.02–2.26 Å
P ×4; neighbours 4 O at 1.47–1.60 Å
P ×4; neighbours 4 O at 1.48–1.60 Å
P ×4; neighbours 4 O at 1.48–1.59 Å
O ×4; neighbours 1 P at 1.47 Å, 1 Ni at 2.26 Å
O ×4; neighbours 1 P at 1.50 Å, 1 Ni at 2.06 Å, 1 Li at 2.14 Å
O ×4; neighbours 1 P at 1.48 Å, 1 Ni at 2.02 Å
O ×4; neighbours 2 P at 1.58–1.60 Å
O ×4; neighbours 1 P at 1.49 Å, 1 Li at 2.13 Å, 1 Ni at 2.20 Å
O ×4; neighbours 2 P at 1.59 Å
O ×4; neighbours 1 P at 1.48 Å, 1 Li at 2.08 Å, 1 Ni at 2.10 Å
O ×4; neighbours 1 P at 1.49 Å, 1 Ni at 2.02 Å, 1 Li at 2.23 Å
O ×4; neighbours 2 P at 1.60 Å
Volume 157.1 Å³ per formula unit, formation energy −744 kcal/mol